Relaxed crystal structures (calculated, machine-learned potential, ±5 kJ/mol per atom)

Zr2TcAu
Space group Fm-3m (No. 225), 16 atoms in the conventional cell
Cell: a = 6.653 Å
Zr ×8 at 0.2500 0.7500 0.7500; neighbours 4 Au at 2.88 Å, 4 Tc at 2.88 Å, 6 Zr at 3.33 Å
Tc ×4 at 0.5000 0.0000 0.0000; neighbours 8 Zr at 2.88 Å, 6 Au at 3.33 Å
Au ×4 at 0.5000 0.0000 0.5000; neighbours 8 Zr at 2.88 Å, 6 Tc at 3.33 Å
Volume 73.6 Å³ per formula unit, formation energy -162 kJ/mol

---

Rb3ClO
Space group P-1 (No. 2), 30 atoms in the conventional cell
Cell: a = 7.436 Å, b = 7.484 Å, c = 18.871 Å, α = 89.14 °, β = 89.30 °, γ = 61.60 °
Rb ×2 at 0.0349 0.2634 0.0916; neighbours 2 O at 2.70–2.75 Å, 2 Cl at 3.25–3.59 Å
Rb ×2 at 0.1316 0.2665 0.4464; neighbours 2 O at 2.69–2.78 Å, 2 Cl at 3.38–3.43 Å
Rb ×2 at 0.0220 0.5231 0.2579; neighbours 2 O at 2.64–2.79 Å, 4 Cl at 3.29–3.90 Å
Rb ×2 at 0.2460 0.7184 0.4019; neighbours 2 O at 2.73–2.75 Å, 2 Cl at 3.22–3.54 Å
Rb ×2 at 0.1620 0.7317 0.1066; neighbours 2 O at 2.68–2.71 Å, 3 Cl at 3.32–4.01 Å
Rb ×2 at 0.4378 0.0374 0.2489; neighbours 2 O at 2.70–2.79 Å, 4 Cl at 3.37–4.08 Å
Rb ×2 at 0.5383 0.4404 0.2398; neighbours 2 O at 2.69–2.72 Å, 3 Cl at 3.39–3.86 Å
Rb ×2 at 0.4012 0.8586 0.9480; neighbours 2 O at 2.68–2.82 Å, 2 Cl at 3.32–3.47 Å
Rb ×2 at 0.2886 0.8851 0.6012; neighbours 2 O at 2.70 Å, 3 Cl at 3.35–4.14 Å
Cl ×2 at 0.3641 0.2944 0.8884; neighbours 8 Rb at 3.25–4.01 Å
Cl ×2 at 0.0032 0.9858 0.7491; neighbours 9 Rb at 3.32–4.08 Å
Cl ×2 at 0.3023 0.3261 0.6080; neighbours 8 Rb at 3.22–4.14 Å
O ×2 at 0.3172 0.3419 0.1520; neighbours 6 Rb at 2.68–2.79 Å
O ×1 at 0.0000 0.0000 0.0000; neighbours 6 Rb at 2.68–2.82 Å
O ×1 at 0.0000 0.0000 0.5000; neighbours 6 Rb at 2.70–2.78 Å
O ×2 at 0.3368 0.3521 0.3445; neighbours 6 Rb at 2.64–2.79 Å
Volume 153.9 Å³ per formula unit, formation energy -746 kJ/mol

---

Li10Mn5Fe3O16
Space group P1 (No. 1), 34 atoms in the conventional cell
Cell: a = 5.862 Å, b = 5.932 Å, c = 9.855 Å, α = 90.87 °, β = 90.60 °, γ = 118.86 °
Li ×1 at 0.2075 0.3976 0.0674; neighbours 5 O at 1.92–2.45 Å
Li ×1 at 0.6919 0.3426 0.7734; neighbours 6 O at 2.02–2.27 Å
Li ×1 at 0.8264 0.1914 0.5640; neighbours 5 O at 1.94–2.37 Å
Li ×1 at 0.4002 0.1864 0.5704; neighbours 4 O at 1.93–2.15 Å
Li ×1 at 0.3537 0.6784 0.2727; neighbours 6 O at 2.03–2.35 Å
Li ×1 at 0.2130 0.8120 0.0580; neighbours 6 O at 1.92–2.45 Å
Li ×1 at 0.8014 0.5937 0.5523; neighbours 5 O at 1.94–2.46 Å
Li ×1 at 0.6187 0.7945 0.0571; neighbours 5 O at 1.97–2.32 Å
Li ×1 at 0.0139 0.9868 0.4823; neighbours 4 O at 1.82–1.85 Å
Li ×1 at 0.0127 0.0131 0.9832; neighbours 4 O at 1.82–1.84 Å
Mn ×1 at 0.3418 0.6582 0.5233; neighbours 6 O at 2.16–2.20 Å
Mn ×1 at 0.8449 0.1660 0.2867; neighbours 6 O at 1.95–2.25 Å
Mn ×1 at 0.6814 0.3353 0.0237; neighbours 6 O at 2.12–2.26 Å
Mn ×1 at 0.6798 0.8357 0.7839; neighbours 6 O at 1.93–2.22 Å
Mn ×1 at 0.8471 0.6613 0.2836; neighbours 6 O at 1.92–2.27 Å
Fe ×1 at 0.1870 0.3433 0.7877; neighbours 6 O at 2.03–2.05 Å
Fe ×1 at 0.3524 0.1694 0.2868; neighbours 6 O at 2.02–2.07 Å
Fe ×1 at 0.1830 0.8348 0.7856; neighbours 6 O at 2.02–2.07 Å
O ×1 at 0.3327 0.1624 0.9043; neighbours 4 Li at 1.83–2.45 Å, 2 Fe at 2.03–2.04 Å, 1 Mn at 2.12 Å
O ×1 at 0.1582 0.3051 0.4021; neighbours 3 Li at 1.85–2.37 Å, 2 Mn at 1.95–2.17 Å, 1 Fe at 2.03 Å
O ×1 at 0.0253 0.5096 0.6684; neighbours 3 Li at 1.94–2.02 Å, 2 Fe at 2.02–2.04 Å, 1 Mn at 2.19 Å
O ×1 at 0.5304 0.0166 0.1705; neighbours 2 Mn at 1.96–2.22 Å, 3 Li at 1.97–2.05 Å, 1 Fe at 2.03 Å
O ×1 at 0.8468 0.1593 0.8928; neighbours 2 Li at 1.82–2.09 Å, 2 Mn at 1.97–2.16 Å, 1 Fe at 2.05 Å
O ×1 at 0.3285 0.6613 0.9106; neighbours 3 Li at 1.98–2.09 Å, 2 Fe at 2.03 Å, 1 Mn at 2.22 Å
O ×1 at 0.1719 0.8312 0.3924; neighbours 2 Li at 1.82–2.07 Å, 2 Mn at 1.97–2.17 Å, 1 Fe at 2.07 Å
O ×1 at 0.5145 0.5123 0.6739; neighbours 3 Li at 1.94–2.02 Å, 2 Mn at 1.98–2.20 Å, 1 Fe at 2.04 Å
O ×1 at 0.6732 0.3004 0.4084; neighbours 2 Mn at 1.96–2.27 Å, 1 Fe at 2.02 Å, 3 Li at 2.03–2.15 Å
O ×1 at 0.5240 0.4972 0.1736; neighbours 3 Li at 1.94–2.03 Å, 2 Mn at 1.96–2.19 Å, 1 Fe at 2.06 Å
O ×1 at 0.5135 0.9814 0.6716; neighbours 3 Li at 1.93–2.11 Å, 2 Mn at 1.93–2.20 Å, 1 Fe at 2.05 Å
O ×1 at 0.8474 0.6940 0.8990; neighbours 4 Li at 1.84–2.45 Å, 2 Mn at 1.94–2.26 Å, 1 Fe at 2.07 Å
O ×1 at 0.0047 0.5180 0.1654; neighbours 3 Li at 1.92–2.06 Å, 3 Mn at 1.92–2.21 Å
O ×1 at 0.6907 0.8017 0.4052; neighbours 3 Li at 1.82–2.20 Å, 3 Mn at 1.92–2.25 Å
O ×1 at 0.0421 0.0176 0.6666; neighbours 4 Li at 1.82–2.46 Å, 2 Fe at 2.03–2.05 Å, 1 Mn at 2.21 Å
O ×1 at 0.0188 0.0307 0.1689; neighbours 4 Li at 1.83–2.36 Å, 2 Mn at 1.95–2.25 Å, 1 Fe at 2.05 Å
Volume 300.0 Å³ per formula unit, formation energy -6654 kJ/mol